Mixtures of solids and their lowest-energy products at 0 K (computed)

LuF3 + RhF3: no products of lower energy found
ErCl3 + LuCl3: no products of lower energy found
Si3N4 + HoN: no products of lower energy found
AsF5 + 5 Li → As + 5 LiF   -1823 ± 20 kJ/mol
NaCl + La: no products of lower energy found
Pm2O3 + P2O5: no products of lower energy found
2 PtS + 3 CuS → Cu2S + CuPt2S4   -14 ± 20 kJ/mol
4 Eu2S3 + 2 Al2S3 → Eu3S4 + 3 EuS2 + 2 EuAl2S4   -141 ± 70 kJ/mol
SiBr4 + Tc: no products of lower energy found
PdS + Ba → Pd + BaS   -388 ± 10 kJ/mol

---

LuF3 + Th: no products of lower energy found

Li3N + Gd → 3 Li + GdN
Formation energies (kJ/mol): Li3N -167.82; Gd 0.00; Li 0.00; GdN -337.35.
ΔE = 3×(0.00) + 1×(-337.35) − 1×(-167.82) − 1×(0.00) ≈ -170 ± 40 kJ/mol